Relaxed crystal structure (calculated, ±0.03 eV/atom)

Li7CoMn4O12
Space group P1 (No. 1), 24 atoms in the conventional cell
Cell: a = 2.873 Å, b = 7.500 Å, c = 9.664 Å, α = 100.46 °, β = 92.31 °, γ = 99.11 °
Li ×1 at 0.0701 0.1651 0.7491; neighbours 6 O at 2.00–2.25 Å
Li ×1 at 0.5950 0.1683 0.2544; neighbours 6 O at 2.01–2.24 Å
Li ×1 at 0.7506 0.5122 0.7573; neighbours 6 O at 2.02–2.26 Å
Li ×1 at 0.2796 0.5070 0.2419; neighbours 6 O at 1.96–2.42 Å
Li ×1 at 0.4000 0.8286 0.7565; neighbours 6 O at 1.98–2.16 Å
Li ×1 at 0.9127 0.8164 0.2389; neighbours 6 O at 2.01–2.27 Å
Li ×1 at 0.3378 0.6664 0.9988; neighbours 6 O at 2.01–2.13 Å
Mn ×1 at 0.0024 0.9887 0.9966; neighbours 6 O at 1.77–2.03 Å
Mn ×1 at 0.6711 0.3443 0.0036; neighbours 6 O at 1.78–2.02 Å
Mn ×1 at 0.5068 0.0018 0.4948; neighbours 6 O at 1.90–2.18 Å
Mn ×1 at 0.8181 0.6646 0.5035; neighbours 6 O at 1.91–2.20 Å
Co ×1 at 0.1614 0.3339 0.5024; neighbours 6 O at 1.92–1.95 Å
O ×1 at 0.5340 0.0843 0.8923; neighbours 3 Mn at 1.95–2.02 Å, 3 Li at 2.09–2.20 Å
O ×1 at 0.0885 0.0958 0.3808; neighbours 2 Mn at 1.90–2.14 Å, 1 Co at 1.93 Å, 3 Li at 2.01–2.26 Å
O ×1 at 0.1818 0.4020 0.8893; neighbours 2 Mn at 1.90 Å, 4 Li at 2.00–2.26 Å
O ×1 at 0.6825 0.4168 0.3964; neighbours 2 Co at 1.93 Å, 1 Mn at 1.93 Å, 3 Li at 2.08–2.42 Å
O ×1 at 0.8888 0.7705 0.8833; neighbours 1 Mn at 1.77 Å, 5 Li at 1.98–2.10 Å
O ×1 at 0.4071 0.7552 0.3800; neighbours 3 Mn at 1.93–2.20 Å, 3 Li at 2.05–2.09 Å
O ×1 at 0.6364 0.2486 0.6082; neighbours 2 Co at 1.93–1.95 Å, 1 Mn at 1.94 Å, 3 Li at 2.05–2.25 Å
O ×1 at 0.1403 0.2506 0.1076; neighbours 3 Mn at 1.94–2.03 Å, 3 Li at 2.09–2.24 Å
O ×1 at 0.2368 0.5736 0.6209; neighbours 2 Mn at 1.91–2.15 Å, 1 Co at 1.92 Å, 3 Li at 2.02–2.10 Å
O ×1 at 0.7853 0.5627 0.1179; neighbours 1 Mn at 1.78 Å, 5 Li at 1.96–2.13 Å
O ×1 at 0.9202 0.9116 0.6155; neighbours 3 Mn at 1.91–2.18 Å, 3 Li at 2.07–2.16 Å
O ×1 at 0.4928 0.9308 0.1101; neighbours 2 Mn at 1.90 Å, 4 Li at 2.03–2.27 Å
Volume 201.7 Å³ per formula unit, formation energy -2.092 eV/atom